# Crystal structures (computed, ±0.05 eV/atom)

### MgYb2Se4
Space group Fd-3m (No. 227), 56 atoms in the conventional cell, origin choice 2
Cell: a = 11.433 Å
Yb ×16 at 0.5000 0.5000 0.5000; neighbours 6 Se at 2.80 Å
Mg ×8 at 0.3750 0.8750 0.3750; neighbours 4 Se at 2.58 Å
Se ×32 at 0.7551 0.9949 0.4949; neighbours 1 Mg at 2.58 Å, 3 Yb at 2.80 Å
Volume 186.8 Å³ per formula unit, formation energy −1.774 eV/atom
Same arrangement of atoms: MgTb2Se4, Sc2FeS4, CdAl2S4, MgDy2S4

---

### Mg7Si4
Space group P1 (No. 1), 22 atoms in the conventional cell
Cell: a = 5.448 Å, b = 6.208 Å, c = 12.962 Å, α = 86.00 °, β = 85.27 °, γ = 88.71 °
Mg ×1 at 0.9077 0.8513 0.1938; neighbours 4 Si at 2.85–3.08 Å, 7 Mg at 3.09–3.42 Å
Mg ×1 at 0.7065 0.3464 0.2406; neighbours 5 Si at 2.72–2.94 Å, 7 Mg at 3.10–3.34 Å
Mg ×1 at 0.1015 0.1427 0.3789; neighbours 4 Si at 2.64–3.03 Å, 7 Mg at 2.83–3.40 Å
Mg ×1 at 0.2584 0.6152 0.3532; neighbours 5 Si at 2.76–3.09 Å, 6 Mg at 3.06–3.45 Å
Mg ×1 at 0.9853 0.4270 0.0103; neighbours 2 Si at 2.77–2.94 Å, 8 Mg at 3.05–3.36 Å
Mg ×1 at 0.4989 0.2501 0.5327; neighbours 3 Si at 2.71–2.95 Å, 9 Mg at 3.06–3.50 Å
Mg ×1 at 0.8999 0.6700 0.7762; neighbours 4 Si at 2.73–2.92 Å, 7 Mg at 2.99–3.40 Å
Mg ×1 at 0.4814 0.7252 0.5946; neighbours 4 Si at 2.85–3.10 Å, 7 Mg at 3.04–3.40 Å
Mg ×1 at 0.4540 0.6626 0.0815; neighbours 4 Si at 2.73–2.93 Å, 8 Mg at 3.13–3.42 Å
Mg ×1 at 0.5126 0.1684 0.0278; neighbours 4 Si at 2.71–2.78 Å, 8 Mg at 3.05–3.50 Å
Mg ×1 at 0.0102 0.9347 0.9568; neighbours 3 Si at 2.86–3.00 Å, 8 Mg at 3.06–3.37 Å
Mg ×1 at 0.7645 0.1964 0.7703; neighbours 6 Si at 2.77–3.10 Å, 7 Mg at 3.05–3.50 Å
Mg ×1 at 0.9711 0.9562 0.5807; neighbours 1 Si at 2.80 Å, 9 Mg at 2.83–3.43 Å
Mg ×1 at 0.9832 0.4656 0.5649; neighbours 2 Si at 2.67–2.72 Å, 10 Mg at 3.06–3.26 Å
Si ×1 at 0.5130 0.8640 0.8832; neighbours 2 Si at 2.39–2.41 Å, 6 Mg at 2.73–3.00 Å
Si ×1 at 0.3998 0.9693 0.2231; neighbours 2 Si at 2.44–2.51 Å, 7 Mg at 2.73–2.94 Å
Si ×1 at 0.2143 0.3268 0.1913; neighbours 1 Si at 2.44 Å, 7 Mg at 2.64–2.88 Å
Si ×1 at 0.2680 0.3790 0.7260; neighbours 2 Si at 2.37–2.41 Å, 6 Mg at 2.72–2.99 Å
Si ×1 at 0.4470 0.4857 0.8780; neighbours 2 Si at 2.39–2.41 Å, 5 Mg at 2.71–2.94 Å
Si ×1 at 0.6261 0.9732 0.3836; neighbours 2 Si at 2.38–2.51 Å, 7 Mg at 2.71–3.10 Å
Si ×1 at 0.7432 0.6009 0.4005; neighbours 1 Si at 2.38 Å, 7 Mg at 2.67–3.08 Å
Si ×1 at 0.2571 0.9966 0.7483; neighbours 2 Si at 2.37–2.41 Å, 6 Mg at 2.80–3.10 Å
Volume 217.9 Å³ per formula unit, formation energy 0.043 eV/atom

---

### Mg4Si3
Space group P1 (No. 1), 28 atoms in the conventional cell
Cell: a = 6.640 Å, b = 6.967 Å, c = 12.713 Å, α = 101.12 °, β = 92.14 °, γ = 104.37 °
Mg ×1 at 0.5851 0.0303 0.8989; neighbours 4 Si at 2.71–2.73 Å, 6 Mg at 3.01–3.49 Å
Mg ×1 at 0.6462 0.5374 0.8849; neighbours 5 Si at 2.76–2.95 Å, 5 Mg at 3.12–3.49 Å
Mg ×1 at 0.0815 0.8491 0.4390; neighbours 3 Si at 2.62–2.78 Å, 6 Mg at 3.02–3.27 Å
Mg ×1 at 0.1012 0.5134 0.2526; neighbours 5 Si at 2.71–2.94 Å, 6 Mg at 3.02–3.44 Å
Mg ×1 at 0.0477 0.8998 0.9432; neighbours 6 Si at 2.75–3.08 Å, 5 Mg at 3.00–3.50 Å
Mg ×1 at 0.0374 0.2988 0.8348; neighbours 6 Si at 2.66–3.13 Å, 6 Mg at 3.11–3.46 Å
Mg ×1 at 0.5194 0.8149 0.3584; neighbours 4 Si at 2.76–2.92 Å, 7 Mg at 3.06–3.46 Å
Mg ×1 at 0.3647 0.2300 0.3494; neighbours 3 Si at 2.76–2.84 Å, 7 Mg at 3.16–3.42 Å
Mg ×1 at 0.3256 0.8793 0.6610; neighbours 5 Si at 2.60–3.09 Å, 6 Mg at 3.15–3.44 Å
Mg ×1 at 0.4070 0.4136 0.6557; neighbours 5 Si at 2.61–2.86 Å, 5 Mg at 3.11–3.51 Å
Mg ×1 at 0.9476 0.8785 0.2097; neighbours 2 Si at 2.71–2.75 Å, 8 Mg at 3.03–3.50 Å
Mg ×1 at 0.8870 0.2069 0.3908; neighbours 3 Si at 2.68–2.95 Å, 6 Mg at 3.03–3.22 Å
Mg ×1 at 0.9567 0.4669 0.6308; neighbours 6 Si at 2.82–3.11 Å, 5 Mg at 3.07–3.23 Å
Mg ×1 at 0.8234 0.8509 0.7267; neighbours 4 Si at 2.72–2.97 Å, 8 Mg at 3.00–3.51 Å
Mg ×1 at 0.5722 0.4825 0.1566; neighbours 6 Si at 2.70–3.06 Å, 5 Mg at 3.17–3.51 Å
Mg ×1 at 0.4912 0.9588 0.1473; neighbours 3 Si at 2.73–2.82 Å, 5 Mg at 3.06–3.51 Å
Si ×1 at 0.7272 0.0314 0.5536; neighbours 3 Si at 2.37–2.52 Å, 5 Mg at 2.72–3.09 Å
Si ×1 at 0.2535 0.5477 0.4775; neighbours 1 Si at 2.48 Å, 8 Mg at 2.74–2.95 Å
Si ×1 at 0.3349 0.2707 0.9727; neighbours 2 Si at 2.40–2.43 Å, 5 Mg at 2.66–2.84 Å
Si ×1 at 0.9328 0.5457 0.0496; neighbours 2 Si at 2.42–2.46 Å, 6 Mg at 2.75–3.13 Å
Si ×1 at 0.2942 0.6739 0.8194; neighbours 1 Si at 2.46 Å, 7 Mg at 2.67–3.08 Å
Si ×1 at 0.6539 0.2060 0.7244; neighbours 1 Si at 2.41 Å, 7 Mg at 2.66–2.97 Å
Si ×1 at 0.7432 0.5196 0.3575; neighbours 1 Si at 2.40 Å, 6 Mg at 2.68–2.82 Å
Si ×1 at 0.1962 0.1850 0.1345; neighbours 2 Si at 2.40–2.44 Å, 6 Mg at 2.71–2.84 Å
Si ×1 at 0.6354 0.6511 0.5286; neighbours 3 Si at 2.40–2.52 Å, 4 Mg at 2.72–3.11 Å
Si ×1 at 0.0815 0.1019 0.6210; neighbours 1 Si at 2.37 Å, 6 Mg at 2.60–2.86 Å
Si ×1 at 0.2908 0.6131 0.0034; neighbours 3 Si at 2.42–2.46 Å, 5 Mg at 2.73–3.06 Å
Si ×1 at 0.8434 0.1995 0.0821; neighbours 2 Si at 2.44 Å, 5 Mg at 2.72–3.08 Å
Volume 139.2 Å³ per formula unit, formation energy 0.067 eV/atom

---

### Mg5Si6
Space group P1 (No. 1), 22 atoms in the conventional cell
Cell: a = 3.958 Å, b = 6.808 Å, c = 15.587 Å, α = 79.37 °, β = 82.71 °, γ = 89.94 °
Mg ×1 at 0.0265 0.9379 0.0146; neighbours 4 Si at 2.68–2.81 Å, 8 Mg at 3.08–3.20 Å
Mg ×1 at 0.2973 0.1286 0.4749; neighbours 3 Si at 2.68–2.80 Å, 7 Mg at 3.07–3.17 Å
Mg ×1 at 0.1999 0.0274 0.6811; neighbours 3 Si at 2.70–3.11 Å, 5 Mg at 3.13–3.47 Å
Mg ×1 at 0.8665 0.9939 0.3364; neighbours 8 Si at 2.77–3.10 Å, 6 Mg at 3.17–3.52 Å
Mg ×1 at 0.4549 0.0617 0.1577; neighbours 8 Si at 2.79–3.12 Å, 5 Mg at 3.20–3.49 Å
Mg ×1 at 0.6031 0.8554 0.8625; neighbours 5 Si at 2.68–2.85 Å, 6 Mg at 3.20–3.49 Å
Mg ×1 at 0.7567 0.8018 0.5579; neighbours 6 Si at 2.73–3.09 Å, 6 Mg at 3.07–3.52 Å
Mg ×1 at 0.8305 0.4717 0.4079; neighbours 8 Si at 2.87–2.97 Å, 4 Mg at 3.09–3.52 Å
Mg ×1 at 0.4943 0.5946 0.0793; neighbours 8 Si at 2.81–2.97 Å, 4 Mg at 3.08–3.49 Å
Mg ×1 at 0.5660 0.2755 0.9344; neighbours 8 Si at 2.74–2.97 Å, 5 Mg at 3.11–3.49 Å
Si ×1 at 0.0587 0.5902 0.9509; neighbours 2 Si at 2.38–2.43 Å, 7 Mg at 2.73–2.97 Å
Si ×1 at 0.0026 0.2971 0.0620; neighbours 2 Si at 2.37 Å, 7 Mg at 2.68–2.88 Å
Si ×1 at 0.3189 0.7646 0.4322; neighbours 2 Si at 2.41–2.42 Å, 7 Mg at 2.68–2.89 Å
Si ×1 at 0.2619 0.4627 0.5435; neighbours 3 Si at 2.42–2.45 Å, 5 Mg at 2.68–3.09 Å
Si ×1 at 0.1123 0.1262 0.8425; neighbours 1 Si at 2.38 Å, 6 Mg at 2.68–2.74 Å
Si ×1 at 0.9376 0.7503 0.1926; neighbours 3 Si at 2.46–2.48 Å, 6 Mg at 2.81–3.01 Å
Si ×1 at 0.3860 0.3100 0.2967; neighbours 3 Si at 2.44–2.50 Å, 6 Mg at 2.80–2.97 Å
Si ×1 at 0.6652 0.6254 0.7318; neighbours 3 Si at 2.42 Å, 2 Mg at 2.73–2.78 Å
Si ×1 at 0.1269 0.4817 0.8097; neighbours 4 Si at 2.38–2.43 Å, 2 Mg at 2.93 Å
Si ×1 at 0.9324 0.3819 0.2035; neighbours 4 Si at 2.37–2.48 Å, 5 Mg at 2.94–3.12 Å
Si ×1 at 0.3901 0.6811 0.2876; neighbours 4 Si at 2.41–2.50 Å, 5 Mg at 2.90–3.10 Å
Si ×1 at 0.7156 0.3804 0.6366; neighbours 3 Si at 2.42–2.45 Å, 3 Mg at 2.90–3.11 Å
Volume 204.7 Å³ per formula unit, formation energy 0.080 eV/atom

---

### Mg3Si4
Space group P1 (No. 1), 14 atoms in the conventional cell
Cell: a = 3.845 Å, b = 8.068 Å, c = 9.310 Å, α = 108.97 °, β = 97.88 °, γ = 91.65 °
Mg ×1 at 0.1056 0.8570 0.5082; neighbours 6 Si at 2.73–3.08 Å, 4 Mg at 3.12–3.44 Å
Mg ×1 at 0.6936 0.9461 0.7949; neighbours 3 Si at 2.77–2.83 Å, 8 Mg at 3.04–3.50 Å
Mg ×1 at 0.7392 0.5973 0.9328; neighbours 6 Si at 2.75–3.08 Å, 5 Mg at 3.12–3.51 Å
Mg ×1 at 0.3299 0.2745 0.9812; neighbours 3 Si at 2.71–2.91 Å, 4 Mg at 3.04–3.39 Å
Mg ×1 at 0.6021 0.5166 0.5341; neighbours 7 Si at 2.74–3.12 Å, 4 Mg at 3.41–3.51 Å
Mg ×1 at 0.2567 0.9360 0.0550; neighbours 5 Si at 2.68–3.07 Å, 5 Mg at 3.04–3.32 Å
Si ×1 at 0.2034 0.3601 0.7191; neighbours 3 Si at 2.42–2.54 Å, 4 Mg at 2.73–3.08 Å
Si ×1 at 0.6609 0.1732 0.6180; neighbours 3 Si at 2.40–2.44 Å, 4 Mg at 2.83–3.12 Å
Si ×1 at 0.4943 0.6506 0.2938; neighbours 3 Si at 2.33–2.39 Å, 3 Mg at 2.77–2.93 Å
Si ×1 at 0.9477 0.4811 0.1826; neighbours 3 Si at 2.33–2.39 Å, 3 Mg at 2.71–2.91 Å
Si ×1 at 0.1703 0.6841 0.7510; neighbours 1 Si at 2.54 Å, 8 Mg at 2.74–3.01 Å
Si ×1 at 0.6268 0.1365 0.3498; neighbours 4 Si at 2.33–2.40 Å, 2 Mg at 2.84–3.00 Å
Si ×1 at 0.8084 0.8571 0.2246; neighbours 2 Si at 2.33–2.35 Å, 4 Mg at 2.68–2.81 Å
Si ×1 at 0.1142 0.2763 0.3016; neighbours 3 Si at 2.33–2.36 Å, 2 Mg at 2.81–3.07 Å
Volume 134.8 Å³ per formula unit, formation energy 0.140 eV/atom

---

### MgSi2
Space group P2/m (No. 10), 12 atoms in the conventional cell
Cell: a = 6.620 Å, b = 3.692 Å, c = 9.860 Å, β = 108.66 °
Mg ×2 at 0.4201 0.0000 0.1675; neighbours 6 Si at 2.77–3.07 Å, 2 Mg at 3.25 Å
Mg ×2 at 0.2098 0.5000 0.6181; neighbours 8 Si at 2.68–3.08 Å, 3 Mg at 3.00–3.25 Å
Si ×2 at 0.1587 0.0000 0.8261; neighbours 3 Si at 2.35–2.40 Å, 3 Mg at 2.77–2.86 Å
Si ×2 at 0.8372 0.5000 0.0254; neighbours 3 Si at 2.35 Å, 2 Mg at 2.80 Å
Si ×2 at 0.1602 0.0000 0.3761; neighbours 3 Si at 2.36–2.40 Å, 5 Mg at 2.95–3.08 Å
Si ×2 at 0.6169 0.5000 0.6221; neighbours 3 Si at 2.36–2.41 Å, 4 Mg at 2.68–2.94 Å
Volume 57.1 Å³ per formula unit, formation energy 0.100 eV/atom

---

### Mg5Si9
Space group P1 (No. 1), 28 atoms in the conventional cell
Cell: a = 6.834 Å, b = 7.172 Å, c = 12.614 Å, α = 84.88 °, β = 77.64 °, γ = 63.97 °
Mg ×1 at 0.4696 0.0490 0.2833; neighbours 6 Si at 2.74–2.99 Å, 4 Mg at 3.24–3.52 Å
Mg ×1 at 0.8749 0.9089 0.5626; neighbours 6 Si at 2.69–3.02 Å, 5 Mg at 3.12–3.48 Å
Mg ×1 at 0.1036 0.4093 0.4626; neighbours 5 Si at 2.67–3.12 Å, 5 Mg at 3.07–3.45 Å
Mg ×1 at 0.6533 0.5686 0.6209; neighbours 6 Si at 2.63–3.04 Å, 4 Mg at 2.96–3.35 Å
Mg ×1 at 0.6238 0.3399 0.4314; neighbours 6 Si at 2.66–3.12 Å, 4 Mg at 3.10–3.52 Å
Mg ×1 at 0.3223 0.9447 0.5344; neighbours 5 Si at 2.71–2.82 Å, 4 Mg at 2.96–3.24 Å
Mg ×1 at 0.8237 0.7500 0.8321; neighbours 4 Si at 2.70–2.80 Å, 3 Mg at 3.06–3.48 Å
Mg ×1 at 0.3462 0.8132 0.1122; neighbours 7 Si at 2.69–3.10 Å, 2 Mg at 3.30–3.42 Å
Mg ×1 at 0.1651 0.2302 0.8684; neighbours 6 Si at 2.68–3.09 Å, 2 Mg at 3.30–3.47 Å
Mg ×1 at 0.9142 0.5917 0.0585; neighbours 5 Si at 2.67–2.86 Å, 3 Mg at 3.06–3.42 Å
Si ×1 at 0.3549 0.7406 0.8590; neighbours 4 Si at 2.40–2.43 Å
Si ×1 at 0.4966 0.3428 0.1036; neighbours 4 Si at 2.33–2.45 Å, 2 Mg at 2.99–3.07 Å
Si ×1 at 0.9467 0.2031 0.6710; neighbours 2 Si at 2.41–2.44 Å, 4 Mg at 2.63–3.12 Å
Si ×1 at 0.0147 0.8029 0.2918; neighbours 4 Si at 2.39–2.57 Å, 1 Mg at 2.86 Å
Si ×1 at 0.2633 0.5302 0.7582; neighbours 3 Si at 2.35–2.41 Å, 3 Mg at 2.70–2.96 Å
Si ×1 at 0.9676 0.2672 0.2144; neighbours 4 Si at 2.35–2.44 Å, 2 Mg at 2.86–3.12 Å
Si ×1 at 0.5823 0.2055 0.7354; neighbours 4 Si at 2.33–2.44 Å, 3 Mg at 2.92–3.04 Å
Si ×1 at 0.6533 0.6050 0.2557; neighbours 3 Si at 2.38–2.44 Å, 4 Mg at 2.72–2.89 Å
Si ×1 at 0.7921 0.1950 0.8611; neighbours 4 Si at 2.33–2.41 Å, 1 Mg at 2.69 Å
Si ×1 at 0.0539 0.0712 0.3765; neighbours 2 Si at 2.40–2.42 Å, 5 Mg at 2.69–2.92 Å
Si ×1 at 0.8346 0.0590 0.1466; neighbours 4 Si at 2.35–2.57 Å, 2 Mg at 2.74–3.10 Å
Si ×1 at 0.9855 0.9124 0.9680; neighbours 3 Si at 2.37–2.42 Å, 3 Mg at 2.67–3.09 Å
Si ×1 at 0.4921 0.9308 0.7176; neighbours 2 Si at 2.35–2.43 Å, 5 Mg at 2.63–2.86 Å
Si ×1 at 0.3625 0.4954 0.2768; neighbours 3 Si at 2.34–2.41 Å, 4 Mg at 2.76–2.95 Å
Si ×1 at 0.2647 0.2099 0.0644; neighbours 2 Si at 2.33–2.37 Å, 3 Mg at 2.68–2.74 Å
Si ×1 at 0.6337 0.5128 0.9573; neighbours 3 Si at 2.37–2.40 Å, 3 Mg at 2.77–2.78 Å
Si ×1 at 0.7338 0.7215 0.4052; neighbours 2 Si at 2.38 Å, 6 Mg at 2.73–3.11 Å
Si ×1 at 0.2706 0.5894 0.5713; neighbours 1 Si at 2.35 Å, 5 Mg at 2.66–2.76 Å
Volume 271.3 Å³ per formula unit, formation energy 0.119 eV/atom

---

### Mg2Si
Space group Fd-3m (No. 227), 24 atoms in the conventional cell, origin choice 2
Cell: a = 7.862 Å
Mg ×16 at 0.7500 0.7500 0.0000; neighbours 6 Mg at 2.78 Å
Si ×8 at 0.3750 0.8750 0.8750
Volume 60.8 Å³ per formula unit, formation energy 0.443 eV/atom